## Relaxed crystal structure (calculated, from a machine-learned potential, ±0.05 eV/atom)

### TmFe6Al6
Space group Immm (No. 71), 26 atoms in the conventional cell
Cell: a = 4.979 Å, b = 8.503 Å, c = 8.611 Å
Tm ×2 at 0.5000 0.5000 0.0000; neighbours 8 Al at 2.86–2.98 Å, 12 Fe at 3.22–3.27 Å
Al ×4 at 0.0000 0.0000 0.1544; neighbours 6 Fe at 2.58–2.60 Å, 3 Al at 2.66–2.83 Å, 1 Tm at 2.98 Å
Al ×4 at 0.5000 0.8363 0.0000; neighbours 6 Fe at 2.59–2.62 Å, 3 Al at 2.78–3.01 Å, 1 Tm at 2.86 Å
Al ×4 at 0.5000 0.0000 0.6905; neighbours 6 Fe at 2.52–2.62 Å, 4 Al at 2.83–3.01 Å, 2 Tm at 2.98 Å
Fe ×8 at 0.2500 0.2500 0.7500; neighbours 4 Fe at 2.49 Å, 6 Al at 2.52–2.60 Å, 2 Tm at 3.27 Å
Fe ×4 at 0.0000 0.2604 0.0000; neighbours 4 Fe at 2.49 Å, 6 Al at 2.58–2.62 Å, 2 Tm at 3.22 Å
Volume 182.3 Å³ per formula unit, formation energy -0.342 eV/atom